# Crystal structures (calculated, ±0.05 eV per atom)

NiH14P2O12
Space group P2_1/c (No. 14), 58 atoms in the conventional cell
Cell: a = 9.211 Å, b = 5.881 Å, c = 12.564 Å, β = 130.24 °
Ni ×2 at 0.0000 0.0000 0.0000; neighbours 6 O at 2.02–2.09 Å
P ×4 at 0.5404 0.3550 0.9700; neighbours 3 O at 1.50–1.58 Å, 1 P at 2.18 Å
H ×4 at 0.3490 0.0537 0.8943; neighbours 1 O at 1.00 Å
H ×4 at 0.8834 0.8102 0.7692; neighbours 1 O at 0.97 Å
H ×4 at 0.1063 0.8415 0.8640; neighbours 1 O at 0.98 Å
H ×4 at 0.7805 0.3537 0.8905; neighbours 1 O at 0.98 Å
H ×4 at 0.8146 0.2729 0.7903; neighbours 1 O at 0.97 Å
H ×4 at 0.7025 0.7263 0.9129; neighbours 1 O at 0.97 Å
H ×4 at 0.6206 0.9193 0.8054; neighbours 1 O at 0.97 Å
O ×4 at 0.5947 0.4453 0.8881; neighbours 1 P at 1.50 Å
O ×4 at 0.6836 0.2132 0.0979; neighbours 1 P at 1.51 Å
O ×4 at 0.3491 0.2147 0.8692; neighbours 1 H at 1.00 Å, 1 P at 1.58 Å
O ×4 at 0.9907 0.9029 0.8414; neighbours 2 H at 0.97 Å, 1 Ni at 2.02 Å
O ×4 at 0.8774 0.2945 0.8882; neighbours 2 H at 0.97 Å, 1 Ni at 2.05 Å
O ×4 at 0.7249 0.8837 0.9029; neighbours 2 H at 0.97 Å, 1 Ni at 2.09 Å
Volume 259.8 Å³ per formula unit, formation energy -40.14 eV per formula unit

BaNiNdBiO6
Space group F-43m (No. 216), 40 atoms in the conventional cell
Cell: a = 8.094 Å
Ba ×4 at 0.0000 0.5000 0.0000; neighbours 12 O at 2.86 Å
Nd ×4 at 0.0000 0.5000 0.5000; neighbours 12 O at 2.86 Å
Ni ×4 at 0.7500 0.2500 0.7500; neighbours 6 O at 2.01 Å
Bi ×4 at 0.2500 0.7500 0.2500; neighbours 6 O at 2.04 Å
O ×24 at 0.0021 0.7500 0.7500; neighbours 1 Ni at 2.01 Å, 1 Bi at 2.04 Å, 2 Nd at 2.86 Å, 2 Ba at 2.86 Å
Volume 132.6 Å³ per formula unit, formation energy -20.61 eV per formula unit

Li2CrO3
Space group Cc (No. 9), 24 atoms in the conventional cell
Cell: a = 5.074 Å, b = 8.453 Å, c = 4.895 Å, β = 111.43 °
Li ×4 at 0.4915 0.2443 0.4913; neighbours 6 O at 2.04–2.09 Å
Li ×4 at 0.4820 0.9187 0.5013; neighbours 6 O at 1.95–2.37 Å
Cr ×4 at 0.5018 0.5921 0.5061; neighbours 6 O at 1.82–2.05 Å
O ×4 at 0.2139 0.9244 0.7509; neighbours 2 Cr at 1.91–1.93 Å, 4 Li at 1.97–2.14 Å
O ×4 at 0.7350 0.7455 0.7299; neighbours 2 Cr at 1.83–2.05 Å, 4 Li at 2.00–2.08 Å
O ×4 at 0.7746 0.0701 0.7183; neighbours 2 Cr at 1.82–2.00 Å, 4 Li at 1.95–2.37 Å
Volume 48.9 Å³ per formula unit, formation energy -13.25 eV per formula unit

WB
Space group Cmcm (No. 63), 8 atoms in the conventional cell
Cell: a = 3.171 Å, b = 8.456 Å, c = 3.071 Å
B ×4 at 0.5000 0.4382 0.7500; neighbours 2 B at 1.86 Å, 7 W at 2.32–2.48 Å
W ×4 at 0.5000 0.1444 0.7500; neighbours 7 B at 2.32–2.48 Å, 10 W at 2.84–3.17 Å
Volume 20.6 Å³ per formula unit, formation energy -0.68 eV per formula unit

PrSCl
Space group Pbcm (No. 57), 72 atoms in the conventional cell
Cell: a = 6.783 Å, b = 6.823 Å, c = 40.606 Å
Pr ×8 at 0.2033 0.2312 0.1683; neighbours 4 S at 2.77 Å, 3 Cl at 2.82–3.08 Å
Pr ×4 at 0.7840 0.7500 0.0000; neighbours 4 S at 2.81–2.88 Å, 4 Cl at 2.91–3.13 Å
Pr ×8 at 0.1950 0.8115 0.0846; neighbours 4 S at 2.76–2.82 Å, 3 Cl at 2.76–3.01 Å
Pr ×4 at 0.2182 0.7148 0.2500; neighbours 4 S at 2.77–2.79 Å, 4 Cl at 3.05–3.20 Å
S ×8 at 0.0371 0.5400 0.0418; neighbours 4 Pr at 2.76–2.88 Å
S ×8 at 0.0505 0.5217 0.1279; neighbours 4 Pr at 2.77–2.82 Å
S ×8 at 0.9890 0.4718 0.2100; neighbours 4 Pr at 2.77–2.79 Å
Cl ×8 at 0.5509 0.6232 0.1153; neighbours 3 Pr at 2.82–3.01 Å
Cl ×8 at 0.5052 0.9789 0.2060; neighbours 4 Pr at 3.02–3.20 Å
Cl ×8 at 0.4580 0.9246 0.0362; neighbours 3 Pr at 2.76–3.13 Å
Volume 78.3 Å³ per formula unit, formation energy -7.45 eV per formula unit

LiVO2
Space group P4/mmm (No. 123), 4 atoms in the conventional cell
Cell: a = 2.935 Å, c = 3.871 Å
Li ×1 at 0.0000 0.0000 0.0000; neighbours 6 O at 1.94–2.08 Å
V ×1 at 0.5000 0.5000 0.5000; neighbours 6 O at 1.94–2.08 Å
O ×1 at 0.0000 0.0000 0.5000; neighbours 2 Li at 1.94 Å, 4 V at 2.08 Å
O ×1 at 0.5000 0.5000 0.0000; neighbours 2 V at 1.94 Å, 4 Li at 2.08 Å
Volume 33.4 Å³ per formula unit, formation energy -9.79 eV per formula unit

Pr2Os3
Space group I4/mmm (No. 139), 10 atoms in the conventional cell
Cell: a = 3.188 Å, c = 19.538 Å
Pr ×4 at 0.0000 0.0000 0.4016; neighbours 9 Os at 2.96–3.56 Å, 13 Pr at 3.19–5.00 Å
Os ×2 at 0.0000 0.0000 0.0000; neighbours 8 Pr at 2.96 Å, 4 Os at 3.19 Å
Os ×4 at 0.0000 0.0000 0.2196; neighbours 8 Os at 2.55–3.19 Å, 5 Pr at 3.27–3.56 Å
Volume 99.3 Å³ per formula unit, formation energy 1.60 eV per formula unit

Li3Co3OF7
Space group Cc (No. 9), 56 atoms in the conventional cell
Cell: a = 10.333 Å, b = 5.921 Å, c = 10.322 Å, β = 109.17 °
Li ×4 at 0.7491 0.7477 0.0008; neighbours 4 F at 1.92–1.98 Å
Li ×4 at 0.5595 0.5028 0.6879; neighbours 6 F at 1.99–2.07 Å
Li ×4 at 0.8768 0.2681 0.8714; neighbours 1 O at 1.88 Å, 3 F at 1.92–1.95 Å
Co ×4 at 0.8163 0.7422 0.6935; neighbours 1 O at 1.93 Å, 5 F at 2.06–2.09 Å
Co ×4 at 0.5551 0.2554 0.9324; neighbours 1 O at 1.94 Å, 5 F at 2.03–2.14 Å
Co ×4 at 0.5558 0.0026 0.6938; neighbours 1 O at 1.94 Å, 5 F at 2.06–2.09 Å
O ×4 at 0.9434 0.5291 0.8106; neighbours 1 Li at 1.88 Å, 3 Co at 1.93 Å
F ×4 at 0.6798 0.5181 0.5627; neighbours 2 Li at 1.92–2.07 Å, 2 Co at 2.03–2.08 Å
F ×4 at 0.9407 0.7584 0.5703; neighbours 2 Li at 1.94–2.02 Å, 2 Co at 2.08 Å
F ×4 at 0.6773 0.2641 0.8067; neighbours 2 Li at 1.95–2.00 Å, 2 Co at 2.09 Å
F ×4 at 0.9470 0.7540 0.0679; neighbours 2 Li at 1.93–2.00 Å, 2 Co at 2.06–2.07 Å
F ×4 at 0.6828 0.7527 0.8038; neighbours 2 Li at 1.92–2.06 Å, 2 Co at 2.06 Å
F ×4 at 0.6833 0.9819 0.5732; neighbours 1 Li at 1.98 Å, 3 Co at 2.08–2.14 Å
F ×4 at 0.9392 0.9978 0.3042; neighbours 2 Li at 1.92–1.99 Å, 2 Co at 2.07 Å
Volume 149.1 Å³ per formula unit, formation energy -34.80 eV per formula unit


# Crystal structures (±1.2 kcal/mol per atom)

LiTi2Os
Space group P4/mmm (No. 123), 4 atoms in the conventional cell
Cell: a = 4.376 Å, c = 3.081 Å
Li ×1 at 0.5000 0.5000 0.5000; neighbours 8 Ti at 2.68 Å, 2 Li at 3.08 Å, 4 Os at 3.09 Å
Ti ×2 at 0.0000 0.5000 0.0000; neighbours 4 Li at 2.68 Å, 4 Os at 2.68 Å, 6 Ti at 3.08 Å
Os ×1 at 0.0000 0.0000 0.5000; neighbours 8 Ti at 2.68 Å, 2 Os at 3.08 Å, 4 Li at 3.09 Å
Volume 59.0 Å³ per formula unit, formation energy -15 kcal/mol
Same arrangement of atoms: Hf2TcCu, TaMoW2, Zr2CoIr, ScZrCo2

---

LaCrReO6
Space group P1 (No. 1), 9 atoms in the conventional cell
Cell: a = 5.373 Å, b = 5.377 Å, c = 5.378 Å, α = 119.93 °, β = 119.79 °, γ = 90.18 °
La ×1 at 0.2525 0.2595 0.0134; neighbours 12 O at 2.46–2.93 Å
Cr ×1 at 0.0012 0.5103 0.5110; neighbours 6 O at 1.93 Å
Re ×1 at 0.5002 0.0099 0.5113; neighbours 6 O at 1.89 Å
O ×1 at 0.7943 0.2538 0.5533; neighbours 1 Re at 1.90 Å, 1 Cr at 1.94 Å, 2 La at 2.46–2.93 Å
O ×1 at 0.2810 0.2850 0.5180; neighbours 1 Re at 1.89 Å, 1 Cr at 1.93 Å, 2 La at 2.57–2.81 Å
O ×1 at 0.7178 0.7322 0.4980; neighbours 1 Re at 1.89 Å, 1 Cr at 1.93 Å, 2 La at 2.53–2.86 Å
O ×1 at 0.2685 0.7895 0.0164; neighbours 1 Re at 1.89 Å, 1 Cr at 1.93 Å, 2 La at 2.54–2.84 Å
O ×1 at 0.7319 0.2344 0.0060; neighbours 1 Re at 1.89 Å, 1 Cr at 1.93 Å, 2 La at 2.60–2.78 Å
O ×1 at 0.2124 0.7668 0.4743; neighbours 1 Re at 1.89 Å, 1 Cr at 1.93 Å, 2 La at 2.68–2.72 Å
Volume 110.1 Å³ per formula unit, formation energy -491 kcal/mol

---

MgPr2Ti4O12
Space group P1 (No. 1), 19 atoms in the conventional cell
Cell: a = 5.678 Å, b = 5.738 Å, c = 9.116 Å, α = 73.10 °, β = 82.44 °, γ = 75.29 °
Pr ×1 at 0.9770 0.0412 0.7280; neighbours 8 O at 2.29–3.31 Å
Pr ×1 at 0.5964 0.5993 0.3328; neighbours 7 O at 2.28–2.97 Å
Mg ×1 at 0.4714 0.3201 0.1114; neighbours 5 O at 1.96–2.18 Å
Ti ×1 at 0.9304 0.3821 0.9789; neighbours 5 O at 1.78–2.09 Å
Ti ×1 at 0.0790 0.5950 0.5569; neighbours 4 O at 1.76–1.83 Å
Ti ×1 at 0.5085 0.0367 0.4997; neighbours 6 O at 1.80–2.27 Å
Ti ×1 at 0.4963 0.9442 0.9428; neighbours 5 O at 1.79–2.13 Å
O ×1 at 0.8101 0.3725 0.1699; neighbours 1 Ti at 1.78 Å, 1 Mg at 2.18 Å, 1 Pr at 2.28 Å
O ×1 at 0.8255 0.7394 0.9116; neighbours 2 Ti at 1.92–1.97 Å, 1 Pr at 2.29 Å
O ×1 at 0.7603 0.7306 0.5106; neighbours 2 Ti at 1.83–1.95 Å, 1 Pr at 2.35 Å
O ×1 at 0.7235 0.2121 0.5214; neighbours 1 Ti at 1.83 Å, 2 Pr at 2.35–2.39 Å
O ×1 at 0.7207 0.1884 0.9473; neighbours 2 Ti at 1.92–2.13 Å, 1 Mg at 2.09 Å, 1 Pr at 2.53 Å
O ×1 at 0.5014 0.0454 0.3016; neighbours 1 Ti at 1.80 Å, 1 Mg at 1.97 Å, 1 Pr at 2.42 Å
O ×1 at 0.4080 0.9815 0.7544; neighbours 2 Ti at 1.79–2.27 Å, 2 Pr at 2.42–3.31 Å
O ×1 at 0.3954 0.6946 0.0882; neighbours 1 Ti at 1.80 Å, 1 Mg at 2.03 Å, 1 Pr at 2.49 Å
O ×1 at 0.2414 0.8301 0.5488; neighbours 2 Ti at 1.80–2.08 Å, 2 Pr at 2.44–2.97 Å
O ×1 at 0.2518 0.2148 0.0071; neighbours 2 Ti at 1.85–1.98 Å, 1 Mg at 1.96 Å
O ×1 at 0.2599 0.3834 0.4506; neighbours 2 Ti at 1.80–2.09 Å, 2 Pr at 2.50–3.24 Å
O ×1 at 0.0345 0.4148 0.7466; neighbours 2 Ti at 1.76–2.09 Å, 1 Pr at 2.30 Å
Volume 274.3 Å³ per formula unit, formation energy -1402 kcal/mol